# Relaxed crystal structures (calculated, ±3 kJ/mol per atom)

TlScO2
Space group P6_3/mmc (No. 194), 8 atoms in the conventional cell
Cell: a = 3.218 Å, c = 12.741 Å
Sc ×2; neighbours 6 O at 2.14 Å
Tl ×2; neighbours 6 O at 2.83 Å
O ×4; neighbours 3 Sc at 2.14 Å, 3 Tl at 2.83 Å
Volume 57.1 Å³ per formula unit, formation energy -1001 kJ/mol

---

Sc2V2O7
Space group C2/m (No. 12), 22 atoms in the conventional cell
Cell: a = 6.228 Å, b = 8.902 Å, c = 5.088 Å, β = 99.76 °
Sc ×4; neighbours 6 O at 2.05–2.15 Å
V ×4; neighbours 5 O at 1.75–2.17 Å
O ×8; neighbours 1 V at 1.80 Å, 2 Sc at 2.05–2.14 Å
O ×4; neighbours 2 V at 1.86–2.17 Å, 2 Sc at 2.15 Å
O ×2; neighbours 2 V at 1.75 Å
Volume 139.0 Å³ per formula unit, formation energy -3337 kJ/mol

---

ScVO4
Space group I4_1/a (No. 88), 24 atoms in the conventional cell
Cell: a = 4.843 Å, c = 10.573 Å
Sc ×4; neighbours 8 O at 2.19–2.25 Å
V ×4; neighbours 8 O at 1.73–2.73 Å
O ×16; neighbours 2 V at 1.73–2.73 Å, 2 Sc at 2.19–2.25 Å
Volume 62.0 Å³ per formula unit, formation energy -1774 kJ/mol

---

Sc2VO5
Space group P1 (No. 1), 40 atoms in the conventional cell
Cell: a = 7.734 Å, b = 7.772 Å, c = 9.065 Å, α = 64.88 °, β = 65.00 °, γ = 89.75 °
Sc ×1; neighbours 7 O at 2.06–2.69 Å
Sc ×1; neighbours 7 O at 2.05–2.89 Å
Sc ×1; neighbours 7 O at 2.04–2.61 Å
Sc ×1; neighbours 7 O at 2.05–2.54 Å
Sc ×1; neighbours 7 O at 2.04–2.57 Å
Sc ×1; neighbours 7 O at 2.04–2.60 Å
Sc ×1; neighbours 7 O at 2.05–2.48 Å
Sc ×1; neighbours 7 O at 2.03–2.42 Å
Sc ×1; neighbours 7 O at 2.05–2.43 Å
Sc ×1; neighbours 7 O at 2.04–2.38 Å
V ×1; neighbours 6 O at 1.74–2.24 Å
V ×1; neighbours 6 O at 1.75–2.25 Å
V ×1; neighbours 6 O at 1.94–2.14 Å
V ×1; neighbours 6 O at 1.72–2.27 Å
V ×1; neighbours 4 O at 1.72–1.73 Å
O ×1; neighbours 2 V at 1.89–1.93 Å, 2 Sc at 2.22–2.69 Å
O ×1; neighbours 2 V at 1.88–2.01 Å, 2 Sc at 2.14–2.23 Å
O ×1; neighbours 2 V at 1.90–1.98 Å, 2 Sc at 2.19–2.24 Å
O ×1; neighbours 2 V at 1.91–1.98 Å, 2 Sc at 2.22–2.28 Å
O ×1; neighbours 4 Sc at 2.05–2.17 Å
O ×1; neighbours 4 Sc at 2.06–2.14 Å
O ×1; neighbours 4 Sc at 2.08–2.17 Å
O ×1; neighbours 4 Sc at 2.08–2.17 Å
O ×1; neighbours 1 V at 1.95 Å, 3 Sc at 2.08–2.18 Å
O ×1; neighbours 1 V at 1.96 Å, 3 Sc at 2.09–2.18 Å
O ×1; neighbours 1 V at 1.95 Å, 3 Sc at 2.06–2.18 Å
O ×1; neighbours 1 V at 1.93 Å, 3 Sc at 2.05–2.20 Å
O ×1; neighbours 2 V at 1.97 Å, 2 Sc at 2.16–2.23 Å
O ×1; neighbours 2 V at 1.94–1.96 Å, 2 Sc at 2.16–2.22 Å
O ×1; neighbours 4 Sc at 2.04–2.26 Å
O ×1; neighbours 4 Sc at 2.04–2.23 Å
O ×1; neighbours 4 Sc at 2.03–2.05 Å
O ×1; neighbours 1 V at 1.74 Å, 2 Sc at 2.15–2.19 Å
O ×1; neighbours 1 V at 1.75 Å, 3 Sc at 2.12–2.89 Å
O ×1; neighbours 1 V at 1.94 Å, 3 Sc at 2.09–2.24 Å
O ×1; neighbours 1 V at 1.72 Å, 2 Sc at 2.14–2.18 Å
O ×1; neighbours 2 V at 1.73–2.24 Å, 2 Sc at 2.38–2.60 Å
O ×1; neighbours 2 V at 1.72–2.25 Å, 2 Sc at 2.43–2.57 Å
O ×1; neighbours 2 V at 1.72–2.14 Å, 2 Sc at 2.48–2.61 Å
O ×1; neighbours 2 V at 1.73–2.27 Å, 2 Sc at 2.42–2.54 Å
Volume 87.4 Å³ per formula unit, formation energy -2648 kJ/mol

---

Sc7V9O24
Space group P1 (No. 1), 40 atoms in the conventional cell
Cell: a = 8.246 Å, b = 8.260 Å, c = 8.298 Å, α = 109.55 °, β = 109.73 °, γ = 108.91 °
Sc ×1; neighbours 6 O at 2.05–2.15 Å
Sc ×1; neighbours 6 O at 2.04–2.14 Å
Sc ×1; neighbours 6 O at 2.05–2.12 Å
Sc ×1; neighbours 6 O at 2.03–2.13 Å
Sc ×1; neighbours 6 O at 2.06–2.12 Å
Sc ×1; neighbours 6 O at 2.05–2.12 Å
Sc ×1; neighbours 6 O at 2.05–2.13 Å
V ×1; neighbours 6 O at 1.99–2.09 Å
V ×1; neighbours 6 O at 1.96–2.11 Å
V ×1; neighbours 6 O at 1.99–2.12 Å
V ×1; neighbours 6 O at 1.96–2.10 Å
V ×1; neighbours 6 O at 1.96–2.06 Å
V ×1; neighbours 6 O at 1.99–2.09 Å
V ×1; neighbours 6 O at 1.98–2.09 Å
V ×1; neighbours 6 O at 1.98–2.10 Å
V ×1; neighbours 6 O at 2.01–2.09 Å
O ×1; neighbours 3 V at 2.00–2.10 Å, 1 Sc at 2.08 Å
O ×1; neighbours 2 V at 1.98–2.12 Å, 2 Sc at 2.05–2.09 Å
O ×1; neighbours 3 V at 1.96–2.10 Å, 1 Sc at 2.11 Å
O ×1; neighbours 1 V at 2.02 Å, 3 Sc at 2.07–2.13 Å
O ×1; neighbours 2 V at 1.99–2.10 Å, 2 Sc at 2.06–2.09 Å
O ×1; neighbours 3 V at 2.02–2.04 Å, 1 Sc at 2.14 Å
O ×1; neighbours 2 Sc at 2.03–2.07 Å, 2 V at 2.04–2.08 Å
O ×1; neighbours 3 V at 2.00–2.08 Å, 1 Sc at 2.08 Å
O ×1; neighbours 3 V at 1.96–2.07 Å, 1 Sc at 2.09 Å
O ×1; neighbours 2 Sc at 2.04–2.09 Å, 2 V at 2.06 Å
O ×1; neighbours 2 V at 2.03 Å, 2 Sc at 2.07–2.14 Å
O ×1; neighbours 3 V at 2.00–2.04 Å, 1 Sc at 2.15 Å
O ×1; neighbours 2 V at 2.02 Å, 2 Sc at 2.12 Å
O ×1; neighbours 1 V at 2.03 Å, 3 Sc at 2.08–2.12 Å
O ×1; neighbours 3 V at 1.98–2.09 Å, 1 Sc at 2.13 Å
O ×1; neighbours 2 V at 1.99–2.09 Å, 2 Sc at 2.05–2.12 Å
O ×1; neighbours 3 V at 2.01–2.09 Å, 1 Sc at 2.10 Å
O ×1; neighbours 2 V at 1.96–2.09 Å, 2 Sc at 2.08–2.11 Å
O ×1; neighbours 2 V at 1.99–2.10 Å, 2 Sc at 2.05–2.09 Å
O ×1; neighbours 2 V at 1.99–2.03 Å, 2 Sc at 2.10–2.13 Å
O ×1; neighbours 1 V at 2.02 Å, 3 Sc at 2.08–2.13 Å
O ×1; neighbours 4 V at 1.99–2.11 Å
O ×1; neighbours 2 V at 2.03 Å, 2 Sc at 2.09–2.12 Å
O ×1; neighbours 1 V at 2.03 Å, 3 Sc at 2.05–2.12 Å
Volume 436.3 Å³ per formula unit, formation energy -12217 kJ/mol

---

Sc2W3O12
Space group P2/c (No. 13), 34 atoms in the conventional cell
Cell: a = 6.880 Å, b = 5.738 Å, c = 10.728 Å, β = 107.26 °
Sc ×4; neighbours 6 O at 2.04–2.21 Å
W ×4; neighbours 6 O at 1.78–2.14 Å
W ×2; neighbours 6 O at 1.76–2.13 Å
O ×4; neighbours 2 W at 1.80–2.14 Å
O ×4; neighbours 2 W at 1.94–2.12 Å, 1 Sc at 2.12 Å
O ×4; neighbours 2 W at 1.97–2.13 Å, 1 Sc at 2.04 Å
O ×4; neighbours 1 W at 1.76 Å, 1 Sc at 2.10 Å
O ×4; neighbours 1 W at 1.78 Å, 1 Sc at 2.06 Å
O ×4; neighbours 1 W at 1.83 Å, 2 Sc at 2.16–2.21 Å
Volume 202.2 Å³ per formula unit, formation energy -4503 kJ/mol